Relaxed crystal structure (calculated, from a machine-learned potential, ±0.7 kcal/mol per atom)

Li2FeBO4
Space group C2/m (No. 12), 32 atoms in the conventional cell
Cell: a = 6.884 Å, b = 7.137 Å, c = 6.088 Å, β = 91.31 °
Li ×4 at 0.8235 0.5000 0.2092
Li ×4 at 0.0000 0.8221 0.0000
Fe ×4 at 0.0000 0.8055 0.5000
B ×4 at 0.8201 0.5000 0.7568
O ×4 at 0.6976 0.5000 0.5281
O ×4 at 0.6979 0.5000 0.9335
O ×8 at 0.9500 0.3327 0.7443
Volume 74.8 Å³ per formula unit, formation energy -407 kcal/mol

* * *

Relaxed crystal structures (±0.03 eV/atom)

Li3Fe4B4O12
Space group P1 (No. 1), 46 atoms in the conventional cell
Cell: a = 5.163 Å, b = 8.916 Å, c = 9.930 Å, α = 89.96 °, β = 88.50 °, γ = 89.80 °
Li ×1; neighbours 4 O at 1.89–2.12 Å
Li ×1; neighbours 4 O at 1.86–2.08 Å
Li ×1; neighbours 5 O at 1.93–2.40 Å
Li ×1; neighbours 4 O at 1.92–2.03 Å
Li ×1; neighbours 4 O at 1.87–1.97 Å
Li ×1; neighbours 4 O at 1.93–2.09 Å
Fe ×1; neighbours 5 O at 1.94–2.28 Å
Fe ×1; neighbours 5 O at 1.95–2.23 Å
Fe ×1; neighbours 5 O at 1.95–2.20 Å
Fe ×1; neighbours 5 O at 1.89–2.10 Å
Fe ×1; neighbours 5 O at 1.89–2.07 Å
Fe ×1; neighbours 5 O at 1.96–2.19 Å
Fe ×1; neighbours 5 O at 1.96–2.19 Å
Fe ×1; neighbours 5 O at 1.96–2.19 Å
B ×1; neighbours 3 O at 1.36–1.40 Å
B ×1; neighbours 3 O at 1.36–1.41 Å
B ×1; neighbours 3 O at 1.37–1.40 Å
B ×1; neighbours 3 O at 1.37 Å
B ×1; neighbours 3 O at 1.37 Å
B ×1; neighbours 3 O at 1.37–1.38 Å
B ×1; neighbours 3 O at 1.35–1.40 Å
B ×1; neighbours 3 O at 1.35–1.40 Å
O ×1; neighbours 1 B at 1.36 Å, 2 Li at 1.93–2.12 Å, 1 Fe at 1.96 Å
O ×1; neighbours 1 B at 1.37 Å, 1 Li at 1.95 Å, 2 Fe at 2.04–2.28 Å
O ×1; neighbours 1 B at 1.37 Å, 2 Li at 1.89–2.08 Å, 1 Fe at 1.96 Å
O ×1; neighbours 1 B at 1.36 Å, 2 Fe at 1.99–2.16 Å
O ×1; neighbours 1 B at 1.39 Å, 2 Fe at 1.93–2.20 Å
O ×1; neighbours 1 B at 1.38 Å, 1 Li at 1.89 Å, 2 Fe at 2.05–2.17 Å
O ×1; neighbours 1 B at 1.40 Å, 2 Fe at 1.97–2.23 Å, 1 Li at 2.09 Å
O ×1; neighbours 1 B at 1.38 Å, 1 Li at 1.96 Å, 2 Fe at 2.05–2.17 Å
O ×1; neighbours 1 B at 1.38 Å, 1 Fe at 1.89 Å, 2 Li at 1.92–2.40 Å
O ×1; neighbours 1 B at 1.41 Å, 1 Li at 2.02 Å, 2 Fe at 2.04–2.13 Å
O ×1; neighbours 1 B at 1.40 Å, 1 Li at 1.96 Å, 2 Fe at 2.06–2.10 Å
O ×1; neighbours 1 B at 1.37 Å, 2 Li at 1.87–2.15 Å, 1 Fe at 1.95 Å
O ×1; neighbours 1 B at 1.37 Å, 2 Li at 1.93–2.03 Å, 1 Fe at 1.96 Å
O ×1; neighbours 1 B at 1.40 Å, 1 Li at 1.96 Å, 2 Fe at 2.07 Å
O ×1; neighbours 1 B at 1.37 Å, 2 Fe at 1.97–2.01 Å
O ×1; neighbours 1 B at 1.37 Å, 1 Fe at 1.89 Å, 1 Li at 1.95 Å
O ×1; neighbours 1 B at 1.39 Å, 1 Li at 1.97 Å, 2 Fe at 2.07–2.11 Å
O ×1; neighbours 1 B at 1.37 Å, 2 Fe at 1.90–2.14 Å
O ×1; neighbours 1 B at 1.38 Å, 1 Li at 1.94 Å, 2 Fe at 2.04–2.19 Å
O ×1; neighbours 1 B at 1.40 Å, 2 Fe at 1.95–2.19 Å, 1 Li at 1.96 Å
O ×1; neighbours 1 B at 1.38 Å, 1 Li at 1.96 Å, 2 Fe at 2.01–2.14 Å
O ×1; neighbours 1 B at 1.35 Å, 1 Li at 1.86 Å, 1 Fe at 1.94 Å
O ×1; neighbours 1 B at 1.38 Å, 1 Li at 1.93 Å, 2 Fe at 2.03–2.19 Å
O ×1; neighbours 1 B at 1.35 Å, 1 Fe at 1.95 Å, 1 Li at 1.98 Å
Volume 228.5 Å³ per formula unit, formation energy -2.219 eV/atom

LiFeB2O5
Space group C2/c (No. 15), 72 atoms in the conventional cell
Cell: a = 10.194 Å, b = 9.830 Å, c = 9.169 Å, β = 116.63 °
Li ×4; neighbours 4 O at 1.99 Å
Li ×4; neighbours 4 O at 1.92–2.00 Å
Fe ×8; neighbours 5 O at 1.87–2.40 Å
B ×8; neighbours 3 O at 1.34–1.40 Å
B ×8; neighbours 3 O at 1.35–1.41 Å
O ×8; neighbours 1 B at 1.38 Å, 2 Fe at 1.90–2.40 Å, 1 Li at 2.00 Å
O ×8; neighbours 1 B at 1.34 Å, 1 Fe at 1.88 Å
O ×8; neighbours 1 B at 1.35 Å, 1 Fe at 1.90 Å, 1 Li at 1.99 Å
O ×8; neighbours 1 B at 1.36 Å, 1 Fe at 1.87 Å, 1 Li at 1.92 Å
O ×8; neighbours 2 B at 1.40 Å, 1 Li at 2.00 Å
Volume 102.7 Å³ per formula unit, formation energy -2.361 eV/atom